Relaxed crystal structures (computed, machine-learned potential, ±0.7 kcal/mol per atom)

Ba5P5I3
Space group C2/m (No. 12), 52 atoms in the conventional cell
Cell: a = 42.370 Å, b = 4.519 Å, c = 9.352 Å, β = 92.38 °
Ba ×4; neighbours 5 P at 3.03–3.39 Å, 2 I at 3.45 Å
Ba ×4; neighbours 6 P at 3.12–3.52 Å, 3 I at 3.50–3.57 Å
Ba ×4; neighbours 5 P at 3.14–3.37 Å, 3 I at 3.54–3.57 Å
Ba ×4; neighbours 6 P at 3.24–3.52 Å, 3 I at 3.57–3.83 Å
Ba ×4; neighbours 5 P at 3.12–3.40 Å, 3 I at 3.53–3.71 Å
P ×4; neighbours 1 P at 2.15 Å, 5 Ba at 3.12–3.24 Å
P ×4; neighbours 2 P at 2.15 Å, 6 Ba at 3.37–3.52 Å
P ×4; neighbours 1 P at 2.16 Å, 5 Ba at 3.03–3.26 Å
P ×4; neighbours 1 P at 2.18 Å, 5 Ba at 3.12–3.16 Å
P ×4; neighbours 2 P at 2.18–2.27 Å, 6 Ba at 3.31–3.52 Å
I ×4; neighbours 5 Ba at 3.54–3.57 Å
I ×4; neighbours 5 Ba at 3.53–3.83 Å
I ×4; neighbours 4 Ba at 3.45–3.50 Å
Volume 447.3 Å³ per formula unit, formation energy -440 kcal/mol

---

Ba6Pr3I19
Space group C2/c (No. 15), 112 atoms in the conventional cell
Cell: a = 15.874 Å, b = 12.446 Å, c = 22.460 Å, β = 94.94 °
Ba ×8; neighbours 9 I at 3.57–3.82 Å
Ba ×8; neighbours 8 I at 3.44–3.60 Å
Ba ×8; neighbours 9 I at 3.47–3.89 Å
Pr ×8; neighbours 8 I at 3.23–3.28 Å
Pr ×4; neighbours 8 I at 3.25–3.30 Å
I ×8; neighbours 1 Pr at 3.28 Å, 3 Ba at 3.57–3.64 Å
I ×8; neighbours 1 Pr at 3.27 Å, 3 Ba at 3.44–3.89 Å
I ×8; neighbours 2 Pr at 3.26–3.28 Å, 2 Ba at 3.57–3.73 Å
I ×8; neighbours 2 Pr at 3.25–3.28 Å, 2 Ba at 3.48 Å
I ×8; neighbours 2 Pr at 3.27–3.30 Å, 2 Ba at 3.50–3.63 Å
I ×8; neighbours 2 Pr at 3.23–3.30 Å, 2 Ba at 3.64–3.82 Å
I ×8; neighbours 1 Pr at 3.24 Å, 3 Ba at 3.47–3.79 Å
I ×8; neighbours 4 Ba at 3.49–3.66 Å
I ×8; neighbours 1 Pr at 3.26 Å, 3 Ba at 3.48–3.65 Å
I ×4; neighbours 4 Ba at 3.59 Å
Volume 1105.2 Å³ per formula unit, formation energy -1237 kcal/mol

---

RbBa2I5
Space group P2_1/c (No. 14), 32 atoms in the conventional cell
Cell: a = 10.309 Å, b = 9.152 Å, c = 14.598 Å, β = 90.03 °
Rb ×4; neighbours 9 I at 3.63–4.59 Å
Ba ×4; neighbours 8 I at 3.51–3.61 Å
Ba ×4; neighbours 8 I at 3.37–4.47 Å
I ×4; neighbours 2 Ba at 3.37–3.44 Å, 3 Rb at 3.63–4.59 Å
I ×4; neighbours 3 Ba at 3.44–3.61 Å, 2 Rb at 3.81–4.12 Å
I ×4; neighbours 4 Ba at 3.51–4.47 Å, 2 Rb at 3.74–3.79 Å
I ×4; neighbours 3 Ba at 3.51–3.53 Å, 2 Rb at 3.77–3.83 Å
I ×4; neighbours 4 Ba at 3.42–3.56 Å
Volume 344.3 Å³ per formula unit, formation energy -373 kcal/mol

---

Ba2Sr7I18
Space group P-1 (No. 2), 27 atoms in the conventional cell
Cell: a = 10.484 Å, b = 11.043 Å, c = 11.764 Å, α = 78.41 °, β = 64.68 °, γ = 82.93 °
Ba ×2; neighbours 7 I at 3.41–3.72 Å
Sr ×2; neighbours 6 I at 3.18–3.48 Å
Sr ×1; neighbours 6 I at 3.22–3.32 Å
Sr ×2; neighbours 6 I at 3.21–3.38 Å
Sr ×2; neighbours 6 I at 3.16–3.33 Å
I ×2; neighbours 2 Sr at 3.23–3.28 Å, 1 Ba at 3.65 Å
I ×2; neighbours 2 Sr at 3.26–3.29 Å, 1 Ba at 3.51 Å
I ×2; neighbours 2 Sr at 3.22 Å, 1 Ba at 3.52 Å
I ×2; neighbours 3 Sr at 3.24–3.29 Å
I ×2; neighbours 3 Sr at 3.24–3.27 Å
I ×2; neighbours 2 Sr at 3.18 Å, 1 Ba at 3.41 Å
I ×2; neighbours 2 Sr at 3.16–3.21 Å
I ×2; neighbours 3 Sr at 3.33–3.48 Å, 1 Ba at 3.71 Å
I ×2; neighbours 2 Sr at 3.32–3.35 Å, 2 Ba at 3.55–3.72 Å
Volume 1204.9 Å³ per formula unit, formation energy -1195 kcal/mol

---

BaSr2I6
Space group P321 (No. 150), 27 atoms in the conventional cell
Cell: a = 14.279 Å, c = 7.234 Å
Ba ×2; neighbours 6 I at 3.40 Å
Ba ×1; neighbours 6 I at 3.40 Å
Sr ×3; neighbours 6 I at 3.26–3.27 Å
Sr ×3; neighbours 6 I at 3.25–3.27 Å
I ×6; neighbours 2 Sr at 3.25–3.27 Å, 1 Ba at 3.40 Å
I ×6; neighbours 2 Sr at 3.26 Å, 1 Ba at 3.40 Å
I ×6; neighbours 2 Sr at 3.26–3.27 Å, 1 Ba at 3.40 Å
Volume 425.8 Å³ per formula unit, formation energy -405 kcal/mol

---

Ba2SrI6
Space group P-31m (No. 162), 9 atoms in the conventional cell
Cell: a = 8.542 Å, c = 7.030 Å
Ba ×2; neighbours 6 I at 3.41 Å
Sr ×1; neighbours 6 I at 3.27 Å
I ×6; neighbours 1 Sr at 3.27 Å, 2 Ba at 3.41 Å
Volume 444.2 Å³ per formula unit, formation energy -409 kcal/mol